## Crystal structures (computed, ±0.03 eV/atom)

MgCr4O8
Space group P1 (No. 1), 13 atoms in the conventional cell
Cell: a = 4.710 Å, b = 4.853 Å, c = 5.465 Å, α = 90.97 °, β = 90.90 °, γ = 90.62 °
Mg ×1 at 0.0002 0.2529 0.3927; neighbours 6 O at 1.92–2.04 Å
Cr ×1 at 0.5009 0.7543 0.6398; neighbours 6 O at 1.97–2.06 Å
Cr ×1 at 0.0135 0.2326 0.8655; neighbours 6 O at 1.78–2.03 Å
Cr ×1 at 0.4989 0.2489 0.3514; neighbours 6 O at 1.95–2.00 Å
Cr ×1 at 0.9804 0.7427 0.1320; neighbours 6 O at 1.79–2.02 Å
O ×1 at 0.2163 0.9261 0.8800; neighbours 3 Cr at 1.78–2.06 Å
O ×1 at 0.2739 0.4104 0.6211; neighbours 1 Mg at 1.92 Å, 3 Cr at 1.97–2.02 Å
O ×1 at 0.7364 0.0954 0.6218; neighbours 1 Mg at 1.94 Å, 3 Cr at 1.95–2.00 Å
O ×1 at 0.7863 0.5858 0.8823; neighbours 3 Cr at 1.79–2.06 Å
O ×1 at 0.7743 0.0818 0.1199; neighbours 3 Cr at 1.92–1.99 Å, 1 Mg at 1.98 Å
O ×1 at 0.7418 0.5828 0.3787; neighbours 3 Cr at 1.94–2.01 Å, 1 Mg at 2.02 Å
O ×1 at 0.2588 0.9202 0.3735; neighbours 3 Cr at 1.95–2.02 Å, 1 Mg at 2.04 Å
O ×1 at 0.2183 0.4162 0.1221; neighbours 3 Cr at 1.89–2.00 Å, 1 Mg at 1.99 Å
Volume 124.9 Å³ per formula unit, formation energy -2.131 eV/atom

---

MgCr2O4
Space group Cm (No. 8), 112 atoms in the conventional cell
Cell: a = 10.077 Å, b = 5.892 Å, c = 19.853 Å, β = 103.48 °
Mg ×2 at 0.1573 0.5000 0.9702; neighbours 4 O at 1.93–2.00 Å
Mg ×2 at 0.6235 0.5000 0.8751; neighbours 6 O at 2.01–2.08 Å
Mg ×2 at 0.8960 0.0000 0.7190; neighbours 4 O at 1.94–2.00 Å
Mg ×2 at 0.8651 0.5000 0.6255; neighbours 6 O at 2.03–2.07 Å
Mg ×2 at 0.6246 0.0000 0.3754; neighbours 6 O at 2.04–2.07 Å
Mg ×2 at 0.9949 0.5000 0.5009; neighbours 6 O at 2.05–2.07 Å
Mg ×2 at 0.8843 0.0000 0.1252; neighbours 6 O at 1.99–2.09 Å
Mg ×2 at 0.7550 0.0000 0.2498; neighbours 6 O at 2.04–2.08 Å
Cr ×4 at 0.8768 0.7543 0.8751; neighbours 6 O at 1.95–2.02 Å
Cr ×2 at 0.7455 0.5000 0.7487; neighbours 6 O at 1.94–2.03 Å
Cr ×2 at 0.6537 0.5000 0.4693; neighbours 4 O at 1.86–1.97 Å
Cr ×4 at 0.6172 0.2524 0.6258; neighbours 6 O at 1.95–2.01 Å
Cr ×2 at 0.0915 0.5000 0.7795; neighbours 4 O at 1.88–1.98 Å
Cr ×2 at 0.4163 0.0000 0.2204; neighbours 4 O at 1.86–1.96 Å
Cr ×4 at 0.8744 0.2498 0.3752; neighbours 6 O at 1.99 Å
Cr ×2 at 0.8352 0.0000 0.5312; neighbours 4 O at 1.86–1.96 Å
Cr ×4 at 0.6351 0.2485 0.1245; neighbours 6 O at 1.96–2.00 Å
Cr ×2 at 0.5951 0.5000 0.2804; neighbours 4 O at 1.86–1.97 Å
Cr ×2 at 0.5055 0.5000 0.9978; neighbours 6 O at 1.95–2.03 Å
Cr ×2 at 0.3525 0.0000 0.0287; neighbours 4 O at 1.88–2.00 Å
O ×4 at 0.0576 0.2261 0.9373; neighbours 2 Mg at 1.93–2.03 Å, 2 Cr at 1.95 Å
O ×2 at 0.9290 0.0000 0.8203; neighbours 2 Cr at 1.96 Å, 2 Mg at 1.96–2.01 Å
O ×2 at 0.3251 0.5000 0.9328; neighbours 3 Cr at 1.97–1.99 Å, 1 Mg at 2.00 Å
O ×2 at 0.9281 0.5000 0.8188; neighbours 4 Cr at 1.98–2.03 Å
O ×4 at 0.7976 0.7230 0.6877; neighbours 2 Mg at 1.94–2.03 Å, 2 Cr at 1.94 Å
O ×4 at 0.1892 0.2348 0.8116; neighbours 3 Cr at 1.88–2.03 Å, 1 Mg at 2.08 Å
O ×2 at 0.6657 0.5000 0.5678; neighbours 3 Cr at 1.93–1.99 Å, 1 Mg at 2.07 Å
O ×2 at 0.8239 0.5000 0.9310; neighbours 3 Cr at 1.89–2.01 Å, 1 Mg at 2.06 Å
O ×2 at 0.5659 0.5000 0.6832; neighbours 3 Cr at 1.97–1.99 Å, 1 Mg at 2.00 Å
O ×4 at 0.5596 0.2343 0.4379; neighbours 2 Cr at 1.86–1.99 Å, 2 Mg at 2.06 Å
O ×2 at 0.6777 0.0000 0.5727; neighbours 3 Cr at 1.95–2.00 Å, 1 Mg at 2.05 Å
O ×4 at 0.4295 0.2359 0.5635; neighbours 2 Cr at 1.86–2.01 Å, 2 Mg at 2.06 Å
O ×2 at 0.4263 0.0000 0.3190; neighbours 3 Cr at 1.94–1.99 Å, 1 Mg at 2.05 Å
O ×2 at 0.0660 0.5000 0.6816; neighbours 3 Cr at 1.90–1.99 Å, 1 Mg at 2.07 Å
O ×2 at 0.8132 0.5000 0.4282; neighbours 3 Cr at 1.97–1.99 Å, 1 Mg at 2.05 Å
O ×2 at 0.9361 0.0000 0.3219; neighbours 3 Cr at 1.97–1.99 Å, 1 Mg at 2.04 Å
O ×4 at 0.8205 0.2374 0.1874; neighbours 2 Cr at 1.86–1.99 Å, 2 Mg at 2.07 Å
O ×4 at 0.6886 0.2342 0.3120; neighbours 2 Cr at 1.86–2.00 Å, 2 Mg at 2.07 Å
O ×2 at 0.6908 0.0000 0.0716; neighbours 2 Cr at 1.96 Å, 2 Mg at 1.96–1.99 Å
O ×2 at 0.8226 0.0000 0.4313; neighbours 3 Cr at 1.96–1.99 Å, 1 Mg at 2.04 Å
O ×2 at 0.5729 0.0000 0.1775; neighbours 3 Cr at 1.96–1.99 Å, 1 Mg at 2.05 Å
O ×2 at 0.1872 0.0000 0.0679; neighbours 4 Cr at 2.00–2.03 Å
O ×4 at 0.4498 0.7334 0.0604; neighbours 3 Cr at 1.88–2.02 Å, 1 Mg at 2.09 Å
O ×2 at 0.5817 0.5000 0.1806; neighbours 3 Cr at 1.95–2.00 Å, 1 Mg at 2.04 Å
Volume 71.6 Å³ per formula unit, formation energy -2.452 eV/atom

---

MgCr2O4
Space group P3m1 (No. 156), 42 atoms in the conventional cell
Cell: a = 5.865 Å, c = 14.500 Å
Mg ×1 at 0.0000 0.0000 0.0448; neighbours 4 O at 1.94–2.02 Å
Mg ×1 at 0.6667 0.3333 0.3787; neighbours 4 O at 1.94–2.01 Å
Mg ×1 at 0.3333 0.6667 0.3365; neighbours 6 O at 2.02–2.10 Å
Mg ×1 at 0.3333 0.6667 0.7079; neighbours 4 O at 1.95 Å
Mg ×1 at 0.6667 0.3333 0.0014; neighbours 6 O at 2.02–2.10 Å
Mg ×1 at 0.6667 0.3333 0.6232; neighbours 4 O at 1.95–2.00 Å
Cr ×3 at 0.9949 0.4974 0.1659; neighbours 6 O at 1.96–2.02 Å
Cr ×3 at 0.6640 0.8320 0.5003; neighbours 6 O at 1.96–2.02 Å
Cr ×1 at 0.0000 0.0000 0.6652; neighbours 6 O at 1.96–2.00 Å
Cr ×1 at 0.0000 0.0000 0.2889; neighbours 4 O at 1.89–1.99 Å
Cr ×3 at 0.3306 0.1653 0.8316; neighbours 6 O at 1.97–2.01 Å
Cr ×1 at 0.3333 0.6667 0.9557; neighbours 4 O at 1.89–1.99 Å
O ×3 at 0.3595 0.1798 0.0897; neighbours 2 Mg at 1.94–2.02 Å, 2 Cr at 1.96 Å
O ×1 at 0.6667 0.3333 0.2400; neighbours 3 Cr at 1.98 Å, 1 Mg at 2.01 Å
O ×3 at 0.0245 0.5123 0.4246; neighbours 2 Mg at 1.94–2.02 Å, 2 Cr at 1.96 Å
O ×3 at 0.1743 0.8257 0.2439; neighbours 3 Cr at 1.89–2.02 Å, 1 Mg at 2.10 Å
O ×1 at 0.3333 0.6667 0.5734; neighbours 1 Mg at 1.95 Å, 3 Cr at 1.99 Å
O ×1 at 0.3333 0.6667 0.0930; neighbours 4 Cr at 1.99–2.02 Å
O ×3 at 0.6971 0.8485 0.7536; neighbours 1 Mg at 1.96 Å, 3 Cr at 1.97–2.00 Å
O ×3 at 0.8490 0.1510 0.5807; neighbours 1 Mg at 1.95 Å, 3 Cr at 1.96–2.00 Å
O ×1 at 0.0000 0.0000 0.9056; neighbours 3 Cr at 1.99 Å, 1 Mg at 2.02 Å
O ×1 at 0.0000 0.0000 0.4259; neighbours 4 Cr at 1.99–2.02 Å
O ×3 at 0.5071 0.4929 0.9093; neighbours 3 Cr at 1.89–2.01 Å, 1 Mg at 2.10 Å
O ×1 at 0.6667 0.3333 0.7611; neighbours 3 Cr at 1.99 Å, 1 Mg at 2.00 Å
Volume 72.0 Å³ per formula unit, formation energy -2.541 eV/atom
Same arrangement of atoms: ZnCo2O4, MgAl2O4, MgCo2O4